Li2VP2O8 polymorphs (computed, ±7 meV/atom)

a) P2_12_12_1, 153.0 Å³ per formula unit, energy above the lowest 33 meV/atom
   Li: 3 to 5 O at 1.78–2.33 Å
   V: 5 O at 1.58–2.07 Å
   P: 4 O at 1.48–1.60 Å
   O: 0 to 2 P at 1.48–1.60 Å, 0 to 1 V at 1.58–2.07 Å, 0 to 2 Li at 1.78–2.33 Å
b) P2_1, 140.9 Å³ per formula unit, energy above the lowest 41 meV/atom
   Li: 3 to 5 O at 1.82–2.47 Å
   V: 6 O at 1.76–2.08 Å
   P: 4 O at 1.48–1.59 Å
   O: 1 P at 1.48–1.59 Å, 0 to 2 Li at 1.82–2.47 Å, 0 to 1 V at 1.76–2.08 Å
c) P-1, 141.8 Å³ per formula unit, energy above the lowest 44 meV/atom
   Li: 4 O at 1.87–2.43 Å
   V: 6 O at 1.77–2.04 Å
   P: 4 O at 1.50–1.57 Å
   O: 1 P at 1.50–1.57 Å, 0 to 1 V at 1.77–2.04 Å, 0 to 2 Li at 1.87–2.43 Å
d) Pmc2_1, 131.3 Å³ per formula unit, energy above the lowest 40 meV/atom
   Li: 4 to 6 O at 1.86–2.21 Å
   V: 6 O at 1.84–2.05 Å
   P: 4 O at 1.49–1.59 Å
   O: 1 P at 1.49–1.59 Å, 0 to 2 Li at 1.86–2.21 Å, 0 to 1 V at 1.84–2.05 Å
e) P2_1, 135.6 Å³ per formula unit, energy above the lowest 53 meV/atom
   Li: 3 to 5 O at 1.86–2.40 Å
   V: 6 O at 1.81–2.06 Å
   P: 4 O at 1.49–1.57 Å
   O: 1 P at 1.49–1.57 Å, 0 to 1 V at 1.81–2.06 Å, 0 to 2 Li at 1.86–2.40 Å
f) P2_1/c, 140.3 Å³ per formula unit, energy above the lowest 41 meV/atom
   Li: 5 O at 1.80–2.09 Å
   V: 6 O at 1.89–2.01 Å
   P: 4 O at 1.48–1.57 Å
   O: 1 P at 1.48–1.57 Å, 1 to 2 Li at 1.80–2.09 Å, 0 to 1 V at 1.89–2.01 Å
g) P2_1/c, 138.6 Å³ per formula unit, energy above the lowest 0 meV/atom
   Li: 5 O at 2.00–2.37 Å
   V: 6 O at 1.61–2.23 Å
   P: 4 O at 1.50–1.62 Å
   O: 0 to 2 P at 1.50–1.62 Å, 0 to 3 Li at 2.00–2.37 Å, 0 to 1 V at 1.61–2.23 Å
h) Cm, 130.2 Å³ per formula unit, energy above the lowest 56 meV/atom
   Li: 4 to 6 O at 1.88–2.36 Å
   V: 6 O at 1.83–2.01 Å
   P: 4 O at 1.47–1.56 Å
   O: 1 P at 1.47–1.56 Å, 0 to 2 Li at 1.88–2.36 Å, 0 to 1 V at 1.83–2.01 Å